# Relaxed crystal structures (calculated, machine-learned potential, ±3 kJ/mol per atom)

CaTa2O6
Space group Pm-3 (No. 200), 36 atoms in the conventional cell
Cell: a = 7.757 Å
Ca ×3; neighbours 12 O at 2.35–3.14 Å
Ca ×1; neighbours 12 O at 2.74 Å
Ta ×8; neighbours 6 O at 1.97 Å
O ×12; neighbours 2 Ta at 1.97 Å, 2 Ca at 2.35–3.14 Å
O ×12; neighbours 2 Ta at 1.97 Å, 2 Ca at 2.74–2.77 Å
Volume 116.7 Å³ per formula unit, formation energy -2776 kJ/mol

Ca5Ta4O15
Space group P-3m1 (No. 164), 24 atoms in the conventional cell
Cell: a = 5.557 Å, c = 11.300 Å
Ca ×2; neighbours 9 O at 2.33–2.85 Å
Ca ×2; neighbours 12 O at 2.36–3.12 Å
Ca ×1; neighbours 12 O at 2.70–2.78 Å
Ta ×2; neighbours 6 O at 1.93–2.00 Å
Ta ×2; neighbours 6 O at 1.86–2.11 Å
O ×6; neighbours 1 Ta at 1.86 Å, 4 Ca at 2.33–2.85 Å
O ×3; neighbours 2 Ta at 2.00 Å, 4 Ca at 2.78–3.12 Å
O ×6; neighbours 2 Ta at 1.93–2.11 Å, 3 Ca at 2.70–2.82 Å
Volume 302.2 Å³ per formula unit, formation energy -7559 kJ/mol

Ca2Ta2O7
Space group Fd-3m (No. 227), 88 atoms in the conventional cell
Cell: a = 10.403 Å
Ca ×16; neighbours 8 O at 2.25–2.64 Å
Ta ×16; neighbours 6 O at 1.97 Å
O ×48; neighbours 2 Ta at 1.97 Å, 2 Ca at 2.64 Å
O ×8; neighbours 4 Ca at 2.25 Å
Volume 140.7 Å³ per formula unit, formation energy -3529 kJ/mol

Ca2Ta2O7
Space group C2 (No. 5), 308 atoms in the conventional cell
Cell: a = 12.679 Å, b = 7.354 Å, c = 42.375 Å, β = 95.71 °
Ca: neighbours 6 to 8 O at 2.16–2.98 Å
Ta: neighbours 6 O at 1.89–2.12 Å
O: neighbours 1 to 2 Ta at 1.89–2.12 Å, 1 to 3 Ca at 2.16–2.98 Å
Volume 140.4 Å³ per formula unit, formation energy -3536 kJ/mol

Ca3Ta2O8
Space group Cmce (No. 64), 52 atoms in the conventional cell
Cell: a = 6.783 Å, b = 12.573 Å, c = 9.188 Å
Ca ×8; neighbours 6 O at 2.26–2.43 Å
Ca ×4; neighbours 6 O at 2.32–2.37 Å
Ta ×8; neighbours 4 O at 1.84–1.90 Å
O ×16; neighbours 1 Ta at 1.84 Å, 2 Ca at 2.35–2.37 Å
O ×8; neighbours 1 Ta at 1.90 Å, 3 Ca at 2.32–2.43 Å
O ×8; neighbours 1 Ta at 1.85 Å, 2 Ca at 2.26 Å
Volume 195.9 Å³ per formula unit, formation energy -4080 kJ/mol

Ca4Ta2O9
Space group Pbcn (No. 60), 60 atoms in the conventional cell
Cell: a = 9.760 Å, b = 5.634 Å, c = 14.670 Å
Ca ×8; neighbours 6 O at 2.22–2.49 Å
Ca ×8; neighbours 6 O at 2.26–2.54 Å
Ta ×8; neighbours 6 O at 1.86–2.18 Å
O ×8; neighbours 2 Ta at 2.05–2.18 Å, 2 Ca at 2.23–2.25 Å
O ×8; neighbours 1 Ta at 1.86 Å, 2 Ca at 2.26–2.30 Å
O ×8; neighbours 1 Ta at 1.92 Å, 3 Ca at 2.35–2.44 Å
O ×8; neighbours 1 Ta at 1.97 Å, 4 Ca at 2.46–2.54 Å
O ×4; neighbours 2 Ta at 2.10 Å, 2 Ca at 2.22 Å
Volume 201.7 Å³ per formula unit, formation energy -4803 kJ/mol